# Crystal structures (calculated, ±0.03 eV per atom)

Li3Ti2V3O12
Space group P2_1/c (No. 14), 80 atoms in the conventional cell
Cell: a = 8.641 Å, b = 9.080 Å, c = 14.884 Å, β = 124.28 °
Li ×4 at 0.3652 0.9104 0.2982; neighbours 4 O at 1.90–2.00 Å
Li ×4 at 0.7220 0.4855 0.6514; neighbours 4 O at 1.94–2.05 Å
Li ×4 at 0.9995 0.2252 0.8176; neighbours 4 O at 1.97–2.09 Å
Ti ×4 at 0.3700 0.9824 0.1131; neighbours 6 O at 1.85–2.02 Å
Ti ×4 at 0.8750 0.0226 0.6126; neighbours 6 O at 1.79–2.14 Å
V ×4 at 0.5367 0.7579 0.5115; neighbours 4 O at 1.73–1.82 Å
V ×4 at 0.2709 0.6232 0.1525; neighbours 4 O at 1.74–1.81 Å
V ×4 at 0.9747 0.8836 0.8615; neighbours 4 O at 1.69–1.74 Å
O ×4 at 0.6324 0.1135 0.5714; neighbours 1 V at 1.73 Å, 1 Li at 1.94 Å, 1 Ti at 2.00 Å
O ×4 at 0.1601 0.1104 0.0894; neighbours 1 V at 1.69 Å, 1 Ti at 2.01 Å
O ×4 at 0.4518 0.3479 0.3857; neighbours 1 V at 1.76 Å, 1 Ti at 1.96 Å, 1 Li at 1.98 Å
O ×4 at 0.8783 0.4243 0.8022; neighbours 1 V at 1.81 Å, 2 Li at 1.94–2.04 Å, 1 Ti at 1.98 Å
O ×4 at 0.5099 0.6331 0.4076; neighbours 1 V at 1.82 Å, 1 Ti at 1.85 Å, 1 Li at 1.99 Å
O ×4 at 0.2689 0.8148 0.1547; neighbours 1 V at 1.74 Å, 1 Li at 2.00 Å, 1 Ti at 2.02 Å
O ×4 at 0.1586 0.5742 0.0131; neighbours 1 V at 1.78 Å, 1 Ti at 1.79 Å
O ×4 at 0.8928 0.0141 0.7616; neighbours 1 V at 1.71 Å, 2 Li at 2.00–2.09 Å, 1 Ti at 2.14 Å
O ×4 at 0.9851 0.7158 0.8123; neighbours 1 V at 1.71 Å, 1 Li at 2.01 Å, 1 Ti at 2.07 Å
O ×4 at 0.7695 0.8346 0.5776; neighbours 1 V at 1.81 Å, 1 Ti at 1.87 Å, 1 Li at 1.97 Å
O ×4 at 0.4816 0.5204 0.2321; neighbours 1 V at 1.78 Å, 1 Li at 1.90 Å, 1 Ti at 1.94 Å
O ×4 at 0.2053 0.9380 0.9546; neighbours 1 V at 1.74 Å, 1 Ti at 1.99 Å, 1 Li at 2.05 Å
Volume 241.2 Å³ per formula unit, formation energy -52.50 eV per formula unit

Li2Ti2V3O10
Space group P-1 (No. 2), 34 atoms in the conventional cell
Cell: a = 6.409 Å, b = 7.835 Å, c = 7.989 Å, α = 77.72 °, β = 67.58 °, γ = 88.30 °
Li ×2 at 0.3220 0.8616 0.5951; neighbours 5 O at 1.95–2.38 Å
Li ×2 at 0.8231 0.3529 0.5937; neighbours 5 O at 1.96–2.41 Å
Ti ×2 at 0.7773 0.7818 0.3166; neighbours 6 O at 1.86–2.07 Å, 1 Ti at 2.81 Å
Ti ×2 at 0.2654 0.2834 0.3112; neighbours 6 O at 1.79–2.26 Å, 1 Ti at 2.81 Å, 1 V at 2.88 Å
V ×2 at 0.2459 0.7506 0.0038; neighbours 6 O at 1.93–2.07 Å
V ×2 at 0.1175 0.0874 0.1065; neighbours 6 O at 1.92–2.14 Å, 1 Ti at 2.88 Å
V ×2 at 0.3855 0.4159 0.8830; neighbours 6 O at 1.76–2.22 Å
O ×2 at 0.7956 0.0191 0.1353; neighbours 3 V at 1.98–2.14 Å, 1 Ti at 2.07 Å, 1 Li at 2.38 Å
O ×2 at 0.3018 0.5204 0.1368; neighbours 3 V at 1.99–2.22 Å, 1 Ti at 2.03 Å, 1 Li at 2.41 Å
O ×2 at 0.3401 0.1102 0.4813; neighbours 2 Ti at 1.87–1.89 Å, 2 Li at 1.95–2.02 Å
O ×2 at 0.8322 0.6036 0.4874; neighbours 2 Ti at 1.86–1.89 Å, 2 Li at 1.96–2.07 Å
O ×2 at 0.4129 0.2083 0.0658; neighbours 3 V at 1.99–2.06 Å, 1 Ti at 2.03 Å
O ×2 at 0.9054 0.6967 0.0700; neighbours 3 V at 1.95–2.07 Å, 1 Ti at 2.07 Å
O ×2 at 0.3634 0.6366 0.7867; neighbours 2 V at 1.76–2.00 Å, 1 Li at 2.16 Å, 1 Ti at 2.26 Å
O ×2 at 0.8836 0.1534 0.7768; neighbours 2 V at 1.92–1.93 Å, 1 Li at 2.04 Å, 1 Ti at 2.05 Å
O ×2 at 0.5095 0.6922 0.3155; neighbours 1 V at 1.85 Å, 1 Ti at 1.88 Å, 1 Li at 1.99 Å
O ×2 at 0.0052 0.1954 0.3223; neighbours 1 Ti at 1.79 Å, 1 V at 1.96 Å, 1 Li at 1.98 Å
Volume 180.9 Å³ per formula unit, formation energy -46.61 eV per formula unit

Li4Ti2V5O12
Space group P2_1 (No. 4), 46 atoms in the conventional cell
Cell: a = 4.992 Å, b = 8.779 Å, c = 9.724 Å, β = 100.79 °
Li ×2 at 0.5067 0.0788 0.2611; neighbours 6 O at 1.99–2.26 Å
Li ×2 at 0.0075 0.4167 0.7452; neighbours 6 O at 2.03–2.14 Å
Li ×2 at 0.2539 0.4181 0.4959; neighbours 6 O at 2.03–2.13 Å
Li ×2 at 0.4958 0.4221 0.2565; neighbours 6 O at 1.98–2.24 Å
Ti ×2 at 0.7611 0.2464 0.5142; neighbours 6 O at 1.88–2.10 Å, 2 V at 2.84 Å
Ti ×2 at 0.2486 0.2416 0.9952; neighbours 6 O at 1.95–2.08 Å, 3 V at 2.69–2.89 Å
V ×2 at 0.7832 0.0767 0.9968; neighbours 6 O at 2.02–2.12 Å, 1 V at 2.56 Å, 1 Ti at 2.74 Å
V ×2 at 0.2420 0.0775 0.5042; neighbours 6 O at 1.96–2.08 Å, 1 Ti at 2.84 Å
V ×2 at 0.0041 0.2573 0.2565; neighbours 6 O at 2.00–2.06 Å
V ×2 at 0.4972 0.2500 0.7502; neighbours 6 O at 2.04–2.11 Å, 2 Ti at 2.85–2.89 Å
V ×2 at 0.7694 0.4350 0.0041; neighbours 6 O at 2.01–2.11 Å, 1 V at 2.56 Å, 1 Ti at 2.69 Å
O ×2 at 0.8770 0.0939 0.3804; neighbours 2 V at 1.99–2.05 Å, 3 Li at 1.99–2.13 Å, 1 Ti at 2.02 Å
O ×2 at 0.1408 0.0923 0.1355; neighbours 2 Li at 2.00–2.14 Å, 3 V at 2.03–2.06 Å, 1 Ti at 2.04 Å
O ×2 at 0.1182 0.2505 0.6195; neighbours 1 Ti at 1.88 Å, 2 Li at 2.04–2.09 Å, 2 V at 2.05–2.07 Å
O ×2 at 0.6101 0.0892 0.6163; neighbours 1 Ti at 1.93 Å, 2 V at 1.96–2.07 Å, 2 Li at 2.05 Å
O ×2 at 0.3967 0.0859 0.8803; neighbours 1 Ti at 1.99 Å, 3 V at 2.01–2.05 Å, 1 Li at 2.10 Å
O ×2 at 0.8805 0.2605 0.8847; neighbours 1 Ti at 1.95 Å, 3 V at 2.06–2.11 Å, 1 Li at 2.11 Å
O ×2 at 0.8598 0.4036 0.3843; neighbours 2 V at 1.99–2.01 Å, 1 Ti at 1.99 Å, 2 Li at 2.01–2.06 Å
O ×2 at 0.3735 0.2414 0.3862; neighbours 2 V at 2.02 Å, 3 Li at 2.03–2.18 Å, 1 Ti at 2.10 Å
O ×2 at 0.6400 0.2515 0.1153; neighbours 3 V at 2.06–2.12 Å, 1 Ti at 2.08 Å, 2 Li at 2.24–2.26 Å
O ×2 at 0.1409 0.4032 0.1276; neighbours 1 Li at 1.98 Å, 3 V at 2.00–2.03 Å, 1 Ti at 2.05 Å
O ×2 at 0.3760 0.4152 0.8820; neighbours 1 Ti at 2.05 Å, 2 Li at 2.06–2.16 Å, 3 V at 2.09 Å
O ×2 at 0.6336 0.4092 0.6203; neighbours 1 Ti at 1.94 Å, 3 Li at 2.03–2.08 Å, 2 V at 2.08 Å
Volume 209.3 Å³ per formula unit, formation energy -60.28 eV per formula unit

---

# Crystal structures (±0.7 kcal/mol per atom)

### Li2TiVO4
Space group P-1 (No. 2), 32 atoms in the conventional cell
Cell: a = 5.921 Å, b = 7.690 Å, c = 7.692 Å, α = 97.98 °, β = 112.03 °, γ = 111.98 °
Li ×1 at 0.0000 0.0000 0.0000
Li ×2 at 0.0024 0.7504 0.2522
Li ×1 at 0.0000 0.5000 0.5000
Li ×2 at 0.0023 0.1240 0.3731
Li ×2 at 0.0008 0.3750 0.1237
Ti ×2 at 0.4978 0.3766 0.1170
Ti ×2 at 0.4999 0.1239 0.3677
V ×1 at 0.5000 0.5000 0.5000
V ×2 at 0.5016 0.2487 0.7512
V ×1 at 0.5000 0.0000 0.0000
O ×2 at 0.2624 0.1346 0.8837
O ×2 at 0.2611 0.8852 0.1336
O ×2 at 0.2713 0.3875 0.6341
O ×2 at 0.2708 0.6341 0.3890
O ×2 at 0.2686 0.2514 0.2552
O ×2 at 0.2705 0.0010 0.5014
O ×2 at 0.2566 0.5012 0.0009
O ×2 at 0.2645 0.7533 0.7501
Volume 71.2 Å³ per formula unit, formation energy -499 kcal/mol

---

### Li2Ti3VO8
Space group P4_332 (No. 212), 56 atoms in the conventional cell
Cell: a = 8.332 Å
Li ×8 at 0.9968 0.9968 0.9968
Ti ×12 at 0.1297 0.1203 0.6250
V ×4 at 0.1250 0.8750 0.3750
O ×24 at 0.1107 0.1218 0.3890
O ×8 at 0.1102 0.6102 0.8898
Volume 144.6 Å³ per formula unit, formation energy -962 kcal/mol

---

### LiTi2VO6
Space group C2/m (No. 12), 20 atoms in the conventional cell
Cell: a = 12.401 Å, b = 2.957 Å, c = 5.792 Å, β = 100.84 °
Li ×2 at 0.0000 0.5000 0.5000
Ti ×4 at 0.3176 0.5000 0.7028
V ×2 at 0.0000 0.5000 0.0000
O ×4 at 0.0182 0.0000 0.2372
O ×4 at 0.1704 0.5000 0.5377
O ×4 at 0.1691 0.5000 0.0898
Volume 104.3 Å³ per formula unit, formation energy -671 kcal/mol

---

### Li2TiV3O8
Space group P4_332 (No. 212), 56 atoms in the conventional cell
Cell: a = 8.262 Å
Li ×8 at 0.0017 0.0017 0.0017
Ti ×4 at 0.1250 0.8750 0.3750
V ×12 at 0.1213 0.1287 0.6250
O ×24 at 0.1131 0.1116 0.3861
O ×8 at 0.1162 0.6162 0.8838
Volume 141.0 Å³ per formula unit, formation energy -869 kcal/mol

---

### LiTi2V3O12
Space group P1 (No. 1), 72 atoms in the conventional cell
Cell: a = 8.773 Å, b = 9.060 Å, c = 12.303 Å, α = 89.89 °, β = 89.53 °, γ = 90.00 °
Li: neighbours 4 O at 1.95–2.17 Å
Ti: neighbours 6 O at 1.81–2.08 Å
V: neighbours 4 O at 1.65–1.76 Å
O: neighbours 1 V at 1.65–1.76 Å, 1 Ti at 1.81–2.08 Å, 0 to 2 Li at 1.95–2.17 Å
Volume 244.5 Å³ per formula unit, formation energy -1094 kcal/mol

---

### Li2ZnTi3O8
Space group R3m (No. 160), 42 atoms in the conventional cell
Cell: a = 5.911 Å, c = 14.258 Å
Li ×3 at 0.0000 0.0000 0.6262
Li ×3 at 0.0000 0.0000 0.2436
Ti ×9 at 0.1639 0.8361 0.4596
Zn ×3 at 0.0000 0.0000 0.0089
O ×3 at 0.0000 0.0000 0.8671
O ×9 at 0.1521 0.8479 0.7181
O ×3 at 0.0000 0.0000 0.3841
O ×9 at 0.8469 0.1531 0.5289
Volume 143.8 Å³ per formula unit, formation energy -934 kcal/mol